Crystal structures (calculated, machine-learned potential, ±0.7 kcal/mol per atom)

### Na5Ni2C2P2O14
Space group P2_1/m (No. 11), 50 atoms in the conventional cell
Cell: a = 8.762 Å, b = 6.471 Å, c = 10.166 Å, β = 91.45 °
Na ×2 at 0.9243 0.7500 0.1346; neighbours 6 O at 2.29–2.52 Å
Na ×4 at 0.7554 0.9965 0.3726; neighbours 7 O at 2.27–2.85 Å
Na ×4 at 0.7329 0.9866 0.8718; neighbours 7 O at 2.27–2.83 Å
Ni ×2 at 0.6437 0.2500 0.6403; neighbours 6 O at 1.87–2.12 Å
Ni ×2 at 0.6571 0.2500 0.1396; neighbours 6 O at 2.04–2.15 Å
P ×2 at 0.5732 0.7500 0.6030; neighbours 4 O at 1.52–1.58 Å
P ×2 at 0.5863 0.7500 0.1069; neighbours 4 O at 1.53 Å
C ×2 at 0.9163 0.2500 0.6180; neighbours 3 O at 1.24–1.32 Å
C ×2 at 0.9371 0.2500 0.1083; neighbours 3 O at 1.27–1.30 Å
O ×2 at 0.9420 0.7500 0.3721; neighbours 1 C at 1.24 Å, 3 Na at 2.28–2.42 Å
O ×2 at 0.9196 0.7500 0.9088; neighbours 1 C at 1.27 Å, 3 Na at 2.27–2.29 Å
O ×2 at 0.8354 0.2500 0.7256; neighbours 1 C at 1.32 Å, 1 Ni at 1.87 Å, 3 Na at 2.45–2.51 Å
O ×2 at 0.8778 0.2500 0.2221; neighbours 1 C at 1.28 Å, 1 Ni at 2.09 Å, 2 Na at 2.50 Å
O ×2 at 0.8327 0.2500 0.5140; neighbours 1 C at 1.27 Å, 1 Ni at 2.12 Å, 2 Na at 2.27 Å
O ×2 at 0.8434 0.2500 0.0066; neighbours 1 C at 1.30 Å, 1 Ni at 2.15 Å, 3 Na at 2.38–2.52 Å
O ×4 at 0.6691 0.9414 0.6388; neighbours 1 P at 1.54 Å, 1 Ni at 2.01 Å, 2 Na at 2.44–2.85 Å
O ×4 at 0.6852 0.9378 0.1440; neighbours 1 P at 1.53 Å, 1 Ni at 2.04 Å, 3 Na at 2.42–2.83 Å
O ×2 at 0.5797 0.2500 0.3302; neighbours 1 P at 1.52 Å, 1 Ni at 2.07 Å, 2 Na at 2.28 Å
O ×2 at 0.5653 0.2500 0.8211; neighbours 1 P at 1.53 Å, 1 Ni at 1.98 Å, 2 Na at 2.30 Å
O ×2 at 0.5465 0.7500 0.4491; neighbours 1 P at 1.58 Å, 1 Ni at 1.88 Å, 2 Na at 2.56 Å
O ×2 at 0.5497 0.7500 0.9576; neighbours 1 P at 1.54 Å, 1 Ni at 2.04 Å, 2 Na at 2.40 Å
Volume 288.1 Å³ per formula unit, formation energy -1178 kcal/mol

### Na3Ni2C2P2O14
Space group P1 (No. 1), 46 atoms in the conventional cell
Cell: a = 6.171 Å, b = 8.943 Å, c = 10.021 Å, α = 88.58 °, β = 89.62 °, γ = 89.90 °
Na ×1 at 0.0184 0.7640 0.8709; neighbours 7 O at 2.22–2.72 Å
Na ×1 at 0.4862 0.7604 0.8855; neighbours 7 O at 2.20–2.95 Å
Na ×1 at 0.4361 0.7365 0.3830; neighbours 7 O at 2.25–2.93 Å
Na ×1 at 0.9649 0.2593 0.6330; neighbours 7 O at 2.21–2.64 Å
Na ×1 at 0.9406 0.2436 0.1063; neighbours 7 O at 2.27–3.00 Å
Na ×1 at 0.7045 0.0881 0.4073; neighbours 7 O at 2.30–2.92 Å
Ni ×1 at 0.7468 0.6532 0.6115; neighbours 6 O at 1.86–2.14 Å
Ni ×1 at 0.7601 0.6484 0.1098; neighbours 6 O at 1.88–1.93 Å
Ni ×1 at 0.2641 0.3437 0.8924; neighbours 6 O at 1.88–1.94 Å
Ni ×1 at 0.2441 0.3443 0.3898; neighbours 6 O at 1.89–1.94 Å
P ×1 at 0.2481 0.5694 0.6465; neighbours 4 O at 1.52–1.57 Å
P ×1 at 0.2500 0.5634 0.1394; neighbours 4 O at 1.52–1.54 Å
P ×1 at 0.7531 0.4310 0.8557; neighbours 4 O at 1.53–1.55 Å
P ×1 at 0.7461 0.4298 0.3542; neighbours 4 O at 1.49–1.56 Å
C ×1 at 0.7491 0.9198 0.6400; neighbours 3 O at 1.23–1.32 Å
C ×1 at 0.7640 0.9011 0.1596; neighbours 3 O at 1.22–1.31 Å
C ×1 at 0.2637 0.0888 0.8508; neighbours 3 O at 1.22–1.31 Å
C ×1 at 0.2604 0.0903 0.3447; neighbours 3 O at 1.22–1.31 Å
O ×1 at 0.2597 0.9545 0.8302; neighbours 1 C at 1.22 Å, 2 Na at 2.29 Å
O ×1 at 0.2955 0.9596 0.3212; neighbours 1 C at 1.22 Å, 2 Na at 2.25–2.92 Å
O ×1 at 0.7477 0.8421 0.5294; neighbours 1 C at 1.32 Å, 1 Ni at 1.86 Å, 2 Na at 2.50–2.62 Å
O ×1 at 0.7580 0.8488 0.0390; neighbours 1 C at 1.31 Å, 1 Ni at 1.91 Å, 2 Na at 2.43–2.45 Å
O ×1 at 0.7400 0.8364 0.7451; neighbours 1 C at 1.28 Å, 1 Ni at 2.14 Å, 2 Na at 2.20–2.22 Å
O ×1 at 0.7540 0.7898 0.2461; neighbours 1 C at 1.30 Å, 1 Ni at 1.88 Å, 1 Na at 2.43 Å
O ×1 at 0.0512 0.6725 0.6329; neighbours 1 P at 1.53 Å, 1 Ni at 1.90 Å, 1 Na at 2.55 Å
O ×1 at 0.4384 0.6707 0.6062; neighbours 1 P at 1.53 Å, 1 Ni at 1.91 Å, 2 Na at 2.30–2.95 Å
O ×1 at 0.0680 0.6729 0.0985; neighbours 1 P at 1.54 Å, 1 Ni at 1.91 Å, 1 Na at 2.42 Å
O ×1 at 0.4482 0.6594 0.1011; neighbours 1 P at 1.54 Å, 1 Ni at 1.93 Å, 2 Na at 2.33–2.93 Å
O ×1 at 0.7658 0.5790 0.9288; neighbours 1 P at 1.53 Å, 1 Ni at 1.93 Å, 2 Na at 2.34–2.40 Å
O ×1 at 0.7381 0.5721 0.4287; neighbours 1 P at 1.49 Å, 1 Ni at 1.99 Å, 1 Na at 2.41 Å
O ×1 at 0.2721 0.5304 0.7994; neighbours 1 P at 1.57 Å, 1 Ni at 1.89 Å, 2 Na at 2.61–2.72 Å
O ×1 at 0.2471 0.5295 0.2909; neighbours 1 P at 1.54 Å, 1 Ni at 1.91 Å, 1 Na at 2.40 Å
O ×1 at 0.7413 0.4667 0.7054; neighbours 1 P at 1.53 Å, 1 Ni at 1.89 Å, 1 Na at 2.43 Å
O ×1 at 0.7681 0.4615 0.2016; neighbours 1 P at 1.55 Å, 1 Ni at 1.89 Å, 1 Na at 2.43 Å
O ×1 at 0.2320 0.4275 0.5671; neighbours 1 P at 1.52 Å, 1 Ni at 1.94 Å, 1 Na at 2.32 Å
O ×1 at 0.2339 0.4169 0.0667; neighbours 1 P at 1.52 Å, 1 Ni at 1.89 Å, 1 Na at 2.41 Å
O ×1 at 0.5676 0.3303 0.9075; neighbours 1 P at 1.54 Å, 1 Ni at 1.88 Å
O ×1 at 0.9506 0.3275 0.8826; neighbours 1 P at 1.55 Å, 1 Ni at 1.94 Å, 2 Na at 2.35–2.59 Å
O ×1 at 0.5531 0.3242 0.3839; neighbours 1 P at 1.54 Å, 1 Ni at 1.92 Å, 1 Na at 2.31 Å
O ×1 at 0.9319 0.3209 0.3962; neighbours 1 P at 1.56 Å, 1 Ni at 1.94 Å, 3 Na at 2.43–3.00 Å
O ×1 at 0.2772 0.1959 0.7596; neighbours 1 C at 1.31 Å, 1 Ni at 1.90 Å, 1 Na at 2.37 Å
O ×1 at 0.2406 0.1990 0.2557; neighbours 1 C at 1.31 Å, 1 Ni at 1.89 Å, 1 Na at 2.42 Å
O ×1 at 0.2526 0.1488 0.9679; neighbours 1 C at 1.30 Å, 1 Ni at 1.88 Å, 1 Na at 2.52 Å
O ×1 at 0.2499 0.1477 0.4640; neighbours 1 C at 1.31 Å, 1 Ni at 1.89 Å, 2 Na at 2.64–2.91 Å
O ×1 at 0.7593 0.0576 0.6328; neighbours 1 C at 1.23 Å, 2 Na at 2.21–2.30 Å
O ×1 at 0.7780 0.0328 0.1887; neighbours 1 C at 1.22 Å, 2 Na at 2.27–2.30 Å
Volume 276.4 Å³ per formula unit, formation energy -962 kcal/mol

### Na2NiCPO7
Space group P1 (No. 1), 48 atoms in the conventional cell
Cell: a = 6.589 Å, b = 9.880 Å, c = 9.922 Å, α = 61.07 °, β = 89.50 °, γ = 89.99 °
Na ×1 at 0.5284 0.7313 0.2413; neighbours 6 O at 2.31–2.52 Å
Na ×1 at 0.9782 0.7405 0.2663; neighbours 7 O at 2.31–2.59 Å
Na ×1 at 0.0183 0.2435 0.2742; neighbours 6 O at 2.31–2.44 Å
Na ×1 at 0.4890 0.2571 0.2468; neighbours 7 O at 2.27–2.66 Å
Na ×1 at 0.3201 0.1030 0.0197; neighbours 6 O at 2.27–2.84 Å
Na ×1 at 0.9747 0.7558 0.7311; neighbours 6 O at 2.29–2.49 Å
Na ×1 at 0.5139 0.7436 0.7629; neighbours 7 O at 2.28–2.60 Å
Na ×1 at 0.0209 0.2627 0.7292; neighbours 7 O at 2.25–2.68 Å
Ni ×1 at 0.2304 0.6507 0.0688; neighbours 6 O at 1.88–2.11 Å
Ni ×1 at 0.7348 0.3467 0.4388; neighbours 6 O at 1.89–2.11 Å
Ni ×1 at 0.2606 0.6523 0.5653; neighbours 6 O at 1.88–2.10 Å
Ni ×1 at 0.7623 0.3459 0.9346; neighbours 6 O at 1.88–2.13 Å
P ×1 at 0.7507 0.5769 0.0688; neighbours 4 O at 1.53–1.56 Å
P ×1 at 0.2464 0.4201 0.4334; neighbours 4 O at 1.51–1.56 Å
P ×1 at 0.7525 0.5802 0.5717; neighbours 4 O at 1.52–1.56 Å
P ×1 at 0.2474 0.4221 0.9360; neighbours 4 O at 1.53–1.56 Å
C ×1 at 0.7541 0.0793 0.1060; neighbours 3 O at 1.23–1.30 Å
C ×1 at 0.7344 0.0816 0.6108; neighbours 3 O at 1.23–1.31 Å
C ×1 at 0.2663 0.9168 0.3892; neighbours 3 O at 1.24–1.30 Å
C ×1 at 0.2322 0.9157 0.8971; neighbours 3 O at 1.22–1.32 Å
O ×1 at 0.2479 0.8509 0.0480; neighbours 1 C at 1.32 Å, 1 Ni at 1.89 Å, 3 Na at 2.41–2.59 Å
O ×1 at 0.9216 0.6819 0.0669; neighbours 1 P at 1.53 Å, 1 Ni at 2.06 Å, 1 Na at 2.35 Å
O ×1 at 0.5490 0.6607 0.0476; neighbours 1 P at 1.53 Å, 1 Ni at 2.11 Å, 2 Na at 2.34–2.54 Å
O ×1 at 0.2379 0.5769 0.2826; neighbours 1 P at 1.55 Å, 1 Ni at 1.88 Å, 2 Na at 2.31–2.35 Å
O ×1 at 0.7328 0.5432 0.4358; neighbours 1 P at 1.56 Å, 1 Ni at 1.93 Å, 2 Na at 2.36–2.45 Å
O ×1 at 0.2094 0.4584 0.0710; neighbours 1 P at 1.56 Å, 1 Ni at 1.89 Å, 2 Na at 2.44–2.66 Å
O ×1 at 0.7523 0.4219 0.2193; neighbours 1 P at 1.54 Å, 1 Ni at 1.93 Å, 2 Na at 2.30–2.36 Å
O ×1 at 0.0533 0.3259 0.4570; neighbours 1 P at 1.52 Å, 1 Ni at 2.11 Å, 2 Na at 2.33–2.47 Å
O ×1 at 0.4275 0.3279 0.4293; neighbours 1 P at 1.51 Å, 1 Ni at 2.04 Å, 1 Na at 2.27 Å
O ×1 at 0.7687 0.1848 0.1485; neighbours 1 C at 1.30 Å, 1 Ni at 1.94 Å, 2 Na at 2.31–2.35 Å
O ×1 at 0.7256 0.1894 0.6496; neighbours 1 C at 1.30 Å, 1 Ni at 1.91 Å, 1 Na at 2.35 Å
O ×1 at 0.7416 0.1456 0.4602; neighbours 1 C at 1.31 Å, 1 Ni at 1.89 Å, 2 Na at 2.43–2.50 Å
O ×1 at 0.2657 0.0564 0.2942; neighbours 1 C at 1.24 Å, 3 Na at 2.33–2.56 Å
O ×1 at 0.2263 0.0554 0.8135; neighbours 1 C at 1.22 Å, 2 Na at 2.25–2.40 Å
O ×1 at 0.7441 0.9389 0.1926; neighbours 1 C at 1.23 Å, 2 Na at 2.32–2.34 Å
O ×1 at 0.7383 0.9418 0.6989; neighbours 1 C at 1.23 Å, 2 Na at 2.28–2.31 Å
O ×1 at 0.2556 0.8570 0.5380; neighbours 1 C at 1.30 Å, 1 Ni at 1.91 Å, 2 Na at 2.49–2.60 Å
O ×1 at 0.2747 0.8080 0.3512; neighbours 1 C at 1.30 Å, 1 Ni at 1.93 Å, 2 Na at 2.31–2.35 Å
O ×1 at 0.2267 0.8090 0.8562; neighbours 1 C at 1.30 Å, 1 Ni at 1.93 Å, 2 Na at 2.29–2.32 Å
O ×1 at 0.9440 0.6798 0.5416; neighbours 1 P at 1.54 Å, 1 Ni at 2.10 Å, 2 Na at 2.35–2.50 Å
O ×1 at 0.5694 0.6734 0.5737; neighbours 1 P at 1.52 Å, 1 Ni at 2.05 Å, 1 Na at 2.32 Å
O ×1 at 0.2451 0.5751 0.7846; neighbours 1 P at 1.53 Å, 1 Ni at 1.93 Å, 2 Na at 2.37–2.40 Å
O ×1 at 0.7814 0.5416 0.9323; neighbours 1 P at 1.56 Å, 1 Ni at 1.93 Å, 2 Na at 2.44–2.59 Å
O ×1 at 0.2609 0.4619 0.5655; neighbours 1 P at 1.56 Å, 1 Ni at 1.88 Å, 1 Na at 2.42 Å
O ×1 at 0.7711 0.4263 0.7203; neighbours 1 P at 1.53 Å, 1 Ni at 1.88 Å, 1 Na at 2.28 Å
O ×1 at 0.4491 0.3362 0.9674; neighbours 1 P at 1.53 Å, 1 Ni at 2.08 Å, 2 Na at 2.27–2.51 Å
O ×1 at 0.0816 0.3102 0.9425; neighbours 1 P at 1.53 Å, 1 Ni at 2.13 Å, 2 Na at 2.40–2.42 Å
O ×1 at 0.7428 0.1458 0.9563; neighbours 1 C at 1.30 Å, 1 Ni at 1.89 Å, 2 Na at 2.68–2.84 Å
Volume 141.3 Å³ per formula unit, formation energy -537 kcal/mol

### Na5Ni2C2P2O14
Space group P2_1/m (No. 11), 50 atoms in the conventional cell
Cell: a = 10.022 Å, b = 6.465 Å, c = 10.158 Å, β = 119.19 °
Na ×4 at 0.2371 0.4870 0.9958; neighbours 7 O at 2.25–2.74 Å
Na ×2 at 0.5814 0.7500 0.1739; neighbours 6 O at 2.30–2.54 Å
Na ×4 at 0.2502 0.0034 0.5021; neighbours 7 O at 2.28–2.89 Å
Ni ×2 at 0.1496 0.7500 0.1816; neighbours 6 O at 1.86–2.12 Å
Ni ×2 at 0.1509 0.7500 0.6888; neighbours 6 O at 2.03–2.17 Å
P ×2 at 0.0844 0.2500 0.1869; neighbours 4 O at 1.54 Å
P ×2 at 0.0755 0.2500 0.6857; neighbours 4 O at 1.52–1.58 Å
C ×2 at 0.5664 0.2500 0.1411; neighbours 3 O at 1.27–1.30 Å
C ×2 at 0.5788 0.2500 0.6575; neighbours 3 O at 1.24–1.32 Å
O ×2 at 0.3413 0.7500 0.1940; neighbours 1 C at 1.32 Å, 1 Ni at 1.86 Å, 3 Na at 2.45–2.51 Å
O ×4 at 0.1774 0.0576 0.1922; neighbours 1 P at 1.54 Å, 1 Ni at 2.00 Å, 2 Na at 2.36–2.89 Å
O ×2 at 0.0708 0.7500 0.9584; neighbours 1 P at 1.54 Å, 1 Ni at 2.01 Å, 2 Na at 2.28 Å
O ×2 at 0.0399 0.2500 0.8207; neighbours 1 P at 1.58 Å, 1 Ni at 1.89 Å, 2 Na at 2.45 Å
O ×2 at 0.6572 0.2500 0.0835; neighbours 1 C at 1.30 Å, 1 Ni at 2.17 Å, 3 Na at 2.34–2.54 Å
O ×2 at 0.6631 0.2500 0.5961; neighbours 1 C at 1.27 Å, 1 Ni at 2.12 Å, 2 Na at 2.30 Å
O ×2 at 0.5775 0.7500 0.9457; neighbours 1 C at 1.27 Å, 3 Na at 2.25–2.30 Å
O ×2 at 0.5631 0.7500 0.4040; neighbours 1 C at 1.24 Å, 3 Na at 2.28–2.43 Å
O ×2 at 0.3709 0.7500 0.7148; neighbours 1 C at 1.28 Å, 1 Ni at 2.09 Å, 2 Na at 2.50 Å
O ×4 at 0.1768 0.0626 0.7044; neighbours 1 P at 1.53 Å, 1 Ni at 2.03 Å, 3 Na at 2.44–2.74 Å
O ×2 at 0.0744 0.7500 0.4611; neighbours 1 P at 1.52 Å, 1 Ni at 2.05 Å, 2 Na at 2.29 Å
O ×2 at 0.0584 0.2500 0.3244; neighbours 1 P at 1.54 Å, 1 Ni at 2.04 Å, 2 Na at 2.47 Å
Volume 287.3 Å³ per formula unit, formation energy -1177 kcal/mol

### Na2NiCPO7
Space group P2_1/m (No. 11), 24 atoms in the conventional cell
Cell: a = 4.965 Å, b = 6.633 Å, c = 8.609 Å, β = 91.80 °
Na ×4 at 0.2530 0.0177 0.7528; neighbours 7 O at 2.28–2.80 Å
Ni ×2 at 0.7119 0.7500 0.8486; neighbours 6 O at 1.89–2.08 Å
P ×2 at 0.7835 0.2500 0.9185; neighbours 4 O at 1.52–1.57 Å
C ×2 at 0.7812 0.7500 0.5809; neighbours 3 O at 1.22–1.31 Å
O ×2 at 0.1872 0.2500 0.5594; neighbours 1 C at 1.22 Å, 2 Na at 2.28 Å
O ×2 at 0.5486 0.7500 0.6478; neighbours 1 C at 1.31 Å, 1 Ni at 1.89 Å, 2 Na at 2.49 Å
O ×2 at 0.9733 0.7500 0.6878; neighbours 1 C at 1.30 Å, 1 Ni at 1.93 Å, 2 Na at 2.31 Å
O ×4 at 0.7098 0.0625 0.8247; neighbours 1 P at 1.52 Å, 1 Ni at 2.08 Å, 2 Na at 2.35–2.80 Å
O ×2 at 0.3539 0.7500 0.9234; neighbours 1 P at 1.54 Å, 1 Ni at 1.91 Å, 2 Na at 2.35 Å
O ×2 at 0.0949 0.2500 0.9547; neighbours 1 P at 1.57 Å, 1 Ni at 1.92 Å, 2 Na at 2.47 Å
Volume 141.7 Å³ per formula unit, formation energy -541 kcal/mol

### Na5Ni2C2P2O14
Space group Pm (No. 6), 50 atoms in the conventional cell
Cell: a = 5.053 Å, b = 6.495 Å, c = 17.534 Å, β = 91.07 °
Na ×2 at 0.7590 0.7599 0.8787; neighbours 7 O at 2.28–2.80 Å
Na ×2 at 0.2420 0.2697 0.1224; neighbours 7 O at 2.23–2.84 Å
Na ×1 at 0.2294 0.0000 0.2898; neighbours 6 O at 2.45–2.54 Å
Na ×2 at 0.7609 0.7409 0.3747; neighbours 7 O at 2.24–2.84 Å
Na ×2 at 0.2445 0.2635 0.6179; neighbours 7 O at 2.25–2.79 Å
Na ×1 at 0.7664 0.5000 0.7131; neighbours 6 O at 2.29–2.65 Å
Ni ×1 at 0.2182 0.5000 0.9268; neighbours 6 O at 2.01–2.25 Å
Ni ×1 at 0.7796 0.0000 0.0747; neighbours 6 O at 1.89–2.27 Å
Ni ×1 at 0.2230 0.5000 0.4243; neighbours 6 O at 2.04–2.07 Å
Ni ×1 at 0.7796 0.0000 0.5772; neighbours 6 O at 1.87–2.05 Å
P ×1 at 0.2932 0.0000 0.9621; neighbours 4 O at 1.52–1.59 Å
P ×1 at 0.7041 0.5000 0.0405; neighbours 4 O at 1.52–1.55 Å
P ×1 at 0.2876 0.0000 0.4611; neighbours 4 O at 1.52–1.56 Å
P ×1 at 0.7087 0.5000 0.5426; neighbours 4 O at 1.51–1.55 Å
C ×1 at 0.2760 0.5000 0.7835; neighbours 3 O at 1.28 Å
C ×1 at 0.7179 0.0000 0.2140; neighbours 3 O at 1.26–1.30 Å
C ×1 at 0.2767 0.5000 0.2858; neighbours 3 O at 1.25–1.30 Å
C ×1 at 0.7152 0.0000 0.7098; neighbours 3 O at 1.22–1.32 Å
O ×1 at 0.6963 0.0000 0.7791; neighbours 1 C at 1.22 Å, 2 Na at 2.36 Å
O ×1 at 0.0502 0.5000 0.8161; neighbours 1 C at 1.29 Å, 1 Ni at 2.10 Å, 3 Na at 2.29–2.51 Å
O ×1 at 0.4857 0.5000 0.8257; neighbours 1 C at 1.28 Å, 1 Ni at 2.25 Å, 3 Na at 2.36–2.45 Å
O ×2 at 0.2257 0.8097 0.9152; neighbours 1 P at 1.52 Å, 1 Ni at 2.02 Å, 2 Na at 2.45–2.80 Å
O ×1 at 0.8383 0.5000 0.9634; neighbours 1 P at 1.52 Å, 1 Ni at 2.04 Å, 2 Na at 2.28 Å
O ×1 at 0.6039 0.0000 0.9787; neighbours 1 P at 1.59 Å, 1 Ni at 1.89 Å, 2 Na at 2.48 Å
O ×1 at 0.4017 0.5000 0.0294; neighbours 1 P at 1.54 Å, 1 Ni at 2.01 Å, 2 Na at 2.37 Å
O ×1 at 0.1585 0.0000 0.0397; neighbours 1 P at 1.53 Å, 1 Ni at 2.02 Å, 2 Na at 2.31 Å
O ×2 at 0.7859 0.3068 0.0876; neighbours 1 P at 1.55 Å, 1 Ni at 2.01 Å, 2 Na at 2.39–2.84 Å
O ×1 at 0.5028 0.0000 0.1752; neighbours 1 C at 1.27 Å, 1 Ni at 2.27 Å, 3 Na at 2.37–2.46 Å
O ×1 at 0.9349 0.0000 0.1748; neighbours 1 C at 1.30 Å, 1 Ni at 1.91 Å, 3 Na at 2.48–2.52 Å
O ×1 at 0.3071 0.5000 0.2151; neighbours 1 C at 1.25 Å, 2 Na at 2.23 Å
O ×1 at 0.7316 0.0000 0.2860; neighbours 1 C at 1.26 Å, 4 Na at 2.29–2.54 Å
O ×1 at 0.0464 0.5000 0.3170; neighbours 1 C at 1.30 Å, 1 Ni at 2.07 Å, 2 Na at 2.37 Å
O ×1 at 0.4756 0.5000 0.3340; neighbours 1 C at 1.30 Å, 1 Ni at 2.05 Å, 2 Na at 2.24 Å
O ×2 at 0.2235 0.8135 0.4113; neighbours 1 P at 1.52 Å, 1 Ni at 2.05 Å, 3 Na at 2.45–2.84 Å
O ×1 at 0.8512 0.5000 0.4674; neighbours 1 P at 1.51 Å, 1 Ni at 2.04 Å, 2 Na at 2.30 Å
O ×1 at 0.5898 0.0000 0.4823; neighbours 1 P at 1.56 Å, 1 Ni at 1.90 Å, 2 Na at 2.68 Å
O ×1 at 0.4074 0.5000 0.5286; neighbours 1 P at 1.54 Å, 1 Ni at 2.04 Å, 2 Na at 2.35 Å
O ×1 at 0.1360 0.0000 0.5362; neighbours 1 P at 1.54 Å, 1 Ni at 1.95 Å, 2 Na at 2.29 Å
O ×2 at 0.7853 0.3131 0.5930; neighbours 1 P at 1.55 Å, 1 Ni at 2.05 Å, 3 Na at 2.38–2.79 Å
O ×1 at 0.5219 0.0000 0.6597; neighbours 1 C at 1.30 Å, 1 Ni at 1.97 Å, 2 Na at 2.32 Å
O ×1 at 0.9420 0.0000 0.6741; neighbours 1 C at 1.32 Å, 1 Ni at 1.87 Å, 2 Na at 2.51 Å
O ×1 at 0.2897 0.5000 0.7106; neighbours 1 C at 1.28 Å, 4 Na at 2.25–2.65 Å
Volume 287.7 Å³ per formula unit, formation energy -1174 kcal/mol